# Crystal structures (computed, machine-learned potential, ±1.2 kcal/mol per atom)

### Na3Cu2O4
Space group C2/m (No. 12), 18 atoms in the conventional cell
Cell: a = 10.773 Å, b = 2.838 Å, c = 7.931 Å, β = 116.18 °
Na ×4 at 0.1188 0.5000 0.3881
Na ×2 at 0.0000 0.0000 0.0000
Cu ×4 at 0.3160 0.5000 0.2109
O ×4 at 0.7624 0.0000 0.7074
O ×4 at 0.0932 0.5000 0.8475
Volume 108.8 Å³ per formula unit, formation energy -250 kcal/mol

### Na2NiMo6H26N2O30
Space group P2_1/c (No. 14), 134 atoms in the conventional cell
Cell: a = 11.887 Å, b = 11.207 Å, c = 11.706 Å, β = 117.80 °
Na ×4 at 0.9088 0.2061 0.5666
Ni ×2 at 0.5000 0.5000 0.5000
Mo ×4 at 0.6781 0.2885 0.6976
Mo ×4 at 0.1877 0.4792 0.3616
Mo ×4 at 0.3675 0.2646 0.5540
H ×4 at 0.6479 0.3514 0.4530
H ×4 at 0.5032 0.4363 0.7257
H ×4 at 0.3635 0.3463 0.3237
H ×4 at 0.9623 0.2540 0.3528
H ×4 at 0.0913 0.2850 0.4672
H ×4 at 0.4963 0.4045 0.9150
H ×4 at 0.4758 0.5404 0.8837
H ×4 at 0.9179 0.9359 0.5383
H ×4 at 0.8288 0.0106 0.4214
H ×4 at 0.2090 0.4479 0.6472
H ×4 at 0.2203 0.4146 0.7929
H ×4 at 0.1883 0.5538 0.7398
H ×4 at 0.0782 0.4482 0.6695
N ×4 at 0.1740 0.4662 0.7111
O ×4 at 0.6495 0.3959 0.5248
O ×4 at 0.5113 0.4021 0.6524
O ×4 at 0.3617 0.3820 0.3991
O ×4 at 0.7733 0.4349 0.7576
O ×4 at 0.7942 0.2035 0.6852
O ×4 at 0.6875 0.2453 0.8426
O ×4 at 0.5311 0.2022 0.5744
O ×4 at 0.3698 0.2134 0.6930
O ×4 at 0.2777 0.1650 0.4367
O ×4 at 0.2416 0.3908 0.5223
O ×4 at 0.0880 0.3746 0.2567
O ×4 at 0.0895 0.5797 0.3857
O ×4 at 0.0150 0.2380 0.4436
O ×4 at 0.4614 0.4617 0.8449
O ×4 at 0.8729 0.0109 0.5151
Volume 689.7 Å³ per formula unit, formation energy -2189 kcal/mol

---

# Crystal structures (±6 kJ/mol per atom)

### Sr2LaCl7
Space group P2_1/m (No. 11), 20 atoms in the conventional cell
Cell: a = 7.743 Å, b = 10.361 Å, c = 8.450 Å, β = 111.97 °
Sr ×4 at 0.7218 0.0233 0.2684; neighbours 7 Cl at 2.90–2.96 Å
La ×2 at 0.2228 0.2500 0.2790; neighbours 7 Cl at 2.81–2.89 Å
Cl ×2 at 0.6136 0.2500 0.4246; neighbours 1 La at 2.81 Å, 2 Sr at 2.96 Å
Cl ×4 at 0.8783 0.9982 0.6440; neighbours 1 La at 2.83 Å, 2 Sr at 2.91–2.96 Å
Cl ×4 at 0.3278 0.0758 0.0669; neighbours 1 La at 2.87 Å, 2 Sr at 2.90–2.94 Å
Cl ×2 at 0.6986 0.7500 0.3585; neighbours 1 La at 2.89 Å, 2 Sr at 2.96 Å
Cl ×2 at 0.1694 0.7500 0.8848; neighbours 1 La at 2.83 Å, 2 Sr at 2.95 Å
Volume 314.3 Å³ per formula unit, formation energy -2677 kJ/mol

### PuRu
Space group Pm-3m (No. 221), 2 atoms in the conventional cell
Cell: a = 3.367 Å
Pu ×1 at 0.5000 0.5000 0.5000; neighbours 8 Ru at 2.92 Å, 6 Pu at 3.37 Å
Ru ×1 at 0.0000 0.0000 0.0000; neighbours 8 Pu at 2.92 Å, 6 Ru at 3.37 Å
Volume 38.2 Å³ per formula unit, formation energy -38 kJ/mol

### BaAu5
Space group P6/mmm (No. 191), 6 atoms in the conventional cell
Cell: a = 5.733 Å, c = 4.502 Å
Ba ×1 at 0.0000 0.0000 0.0000; neighbours 18 Au at 3.31–3.64 Å, 2 Ba at 4.50 Å
Au ×2 at 0.6667 0.3333 0.0000; neighbours 9 Au at 2.79–3.31 Å, 3 Ba at 3.31 Å
Au ×3 at 0.5000 0.0000 0.5000; neighbours 8 Au at 2.79–2.87 Å, 4 Ba at 3.64 Å
Volume 128.1 Å³ per formula unit, formation energy -227 kJ/mol